## Solid-state reactions, energies at 0 K (calculated)

AlN + LaF3 -> AlF3 + LaN
Formation energies (eV): AlN -3.26; LaF3 -17.87; AlF3 -15.70; LaN -2.82.
ΔE = 1×(-15.70) + 1×(-2.82) − 1×(-3.26) − 1×(-17.87) = 2.61 ± 0.2 eV

Al2Se3 + 2 LuI3 -> 2 AlI3 + Lu2Se3
Formation energies (eV): Al2Se3 -5.27; LuI3 -5.78; AlI3 -3.14; Lu2Se3 -10.60.
ΔE = 2×(-3.14) + 1×(-10.60) − 1×(-5.27) − 2×(-5.78) = -0.05 ± 0.4 eV

3 K2O + 2 LaI3 -> 6 KI + La2O3
Formation energies (eV): K2O -3.628; LaI3 -6.978; KI -3.407; La2O3 -18.572.
ΔE = 6×(-3.407) + 1×(-18.572) − 3×(-3.628) − 2×(-6.978) ≈ -14.17 ± 0.3 eV

2 LiF + BeSe -> Li2Se + BeF2
Formation energies (eV): LiF -6.424; BeSe -2.106; Li2Se -4.360; BeF2 -10.728.
ΔE = 1×(-4.360) + 1×(-10.728) − 2×(-6.424) − 1×(-2.106) ≈ -0.13 ± 0.18 eV


2 YI3 + Nd2Te3 ⟶ Y2Te3 + 2 NdI3
Formation energies (eV): YI3 -6.544; Nd2Te3 -8.615; Y2Te3 -8.413; NdI3 -6.155.
ΔE = 1×(-8.413) + 2×(-6.155) − 2×(-6.544) − 1×(-8.615) ≈ 0.98 ± 0.4 eV

SrTe + ZnS ⟶ SrS + ZnTe
Formation energies (eV): SrTe -4.04; ZnS -2.09; SrS -4.97; ZnTe -1.21.
ΔE = 1×(-4.97) + 1×(-1.21) − 1×(-4.04) − 1×(-2.09) = -0.05 ± 0.12 eV

3 BeI2 + Sc2S3 ⟶ 3 BeS + 2 ScI3
Formation energies (eV): BeI2 -2.18; Sc2S3 -11.07; BeS -2.67; ScI3 -5.20.
ΔE = 3×(-2.67) + 2×(-5.20) − 3×(-2.18) − 1×(-11.07) = -0.80 ± 0.3 eV

MgBr2 + BaCl2 ⟶ MgCl2 + BaBr2
Formation energies (eV): MgBr2 -5.31; BaCl2 -8.97; MgCl2 -6.67; BaBr2 -7.75.
ΔE = 1×(-6.67) + 1×(-7.75) − 1×(-5.31) − 1×(-8.97) = -0.14 ± 0.04 eV

Li2Te + CdI2 ⟶ 2 LiI + CdTe
Formation energies (eV): Li2Te -3.60; CdI2 -2.13; LiI -2.82; CdTe -1.06.
ΔE = 2×(-2.82) + 1×(-1.06) − 1×(-3.60) − 1×(-2.13) = -0.97 ± 0.18 eV

2 LiBr + Rb2Se ⟶ Li2Se + 2 RbBr
Formation energies (eV): LiBr -3.573; Rb2Se -3.748; Li2Se -4.360; RbBr -4.027.
ΔE = 1×(-4.360) + 2×(-4.027) − 2×(-3.573) − 1×(-3.748) ≈ -1.52 ± 0.2 eV


2 NaBr + BeTe → Na2Te + BeBr2   34 ± 4 kcal/mol
3 BeCl2 + 2 ScN → Be3N2 + 2 ScCl3   -42 ± 10 kcal/mol
2 CdS + HfBr4 → 2 CdBr2 + HfS2   -26 ± 5 kcal/mol
CaO + CdCl2 → CaCl2 + CdO   -7 ± 1.9 kcal/mol
3 MgTe + La2Se3 → 3 MgSe + La2Te3   -7 ± 8 kcal/mol
2 Be3N2 + 3 ZrF4 → 6 BeF2 + Zr3N4   -93 ± 20 kcal/mol
ZnTe + CdF2 → ZnF2 + CdTe   -13 ± 3 kcal/mol
3 K2Te + Lu2S3 → 3 K2S + Lu2Te3   74 ± 10 kcal/mol
2 Li2Se + HfO2 → 2 Li2O + HfSe2   76 ± 6 kcal/mol
Cs2O + BeTe → Cs2Te + BeO   -124 ± 3 kcal/mol


2 AlI3 + La2S3 -> Al2S3 + 2 LaI3
Formation energies (kJ/mol): AlI3 -302.9; La2S3 -1201.4; Al2S3 -638.2; LaI3 -673.3.
ΔE = 1×(-638.2) + 2×(-673.3) − 2×(-302.9) − 1×(-1201.4) ≈ -178 ± 30 kJ/mol

3 BaI2 + Lu2Te3 -> 3 BaTe + 2 LuI3
Formation energies (kJ/mol): BaI2 -610.2; Lu2Te3 -761.1; BaTe -405.5; LuI3 -557.7.
ΔE = 3×(-405.5) + 2×(-557.7) − 3×(-610.2) − 1×(-761.1) ≈ 260 ± 40 kJ/mol


3 Cs2S + Y2Se3 -> 3 Cs2Se + Y2S3
Formation energies (eV): Cs2S -3.743; Y2Se3 -10.983; Cs2Se -3.876; Y2S3 -12.183.
ΔE = 3×(-3.876) + 1×(-12.183) − 3×(-3.743) − 1×(-10.983) ≈ -1.60 ± 0.4 eV

2 CsBr + ZnTe -> Cs2Te + ZnBr2
Formation energies (eV): CsBr -4.146; ZnTe -1.214; Cs2Te -3.675; ZnBr2 -3.321.
ΔE = 1×(-3.675) + 1×(-3.321) − 2×(-4.146) − 1×(-1.214) ≈ 2.51 ± 0.18 eV

6 KF + Nd2Se3 -> 3 K2Se + 2 NdF3
Formation energies (eV): KF -5.888; Nd2Se3 -11.027; K2Se -3.842; NdF3 -17.610.
ΔE = 3×(-3.842) + 2×(-17.610) − 6×(-5.888) − 1×(-11.027) ≈ -0.39 ± 0.5 eV

Be3N2 + 2 ScF3 -> 3 BeF2 + 2 ScN
Formation energies (eV): Be3N2 -6.23; ScF3 -17.13; BeF2 -10.73; ScN -4.27.
ΔE = 3×(-10.73) + 2×(-4.27) − 1×(-6.23) − 2×(-17.13) = -0.24 ± 0.4 eV


4 Na3N + 3 HfSe2 = 6 Na2Se + Hf3N4
Formation energies (kcal/mol): Na3N 18.9; HfSe2 -106.2; Na2Se -87.7; Hf3N4 -284.7.
ΔE = 6×(-87.7) + 1×(-284.7) − 4×(18.9) − 3×(-106.2) ≈ -568 ± 20 kcal/mol

6 LiI + Ca3N2 = 2 Li3N + 3 CaI2
Formation energies (kcal/mol): LiI -65.0; Ca3N2 -97.2; Li3N -40.1; CaI2 -128.4.
ΔE = 2×(-40.1) + 3×(-128.4) − 6×(-65.0) − 1×(-97.2) ≈ 22 ± 13 kcal/mol

MgBr2 + CaF2 = MgF2 + CaBr2
Formation energies (kcal/mol): MgBr2 -122; CaF2 -295; MgF2 -269; CaBr2 -161.
ΔE = 1×(-269) + 1×(-161) − 1×(-122) − 1×(-295) = -13 ± 1 kcal/mol

2 Na3N + Lu2O3 = 3 Na2O + 2 LuN
Formation energies (kcal/mol): Na3N 19; Lu2O3 -458; Na2O -99; LuN -92.
ΔE = 3×(-99) + 2×(-92) − 2×(19) − 1×(-458) = -61 ± 10 kcal/mol